Crystal structures (calculated, from a machine-learned potential, ±0.05 eV per atom)

YTaRu2
Space group Fm-3m (No. 225), 16 atoms in the conventional cell
Cell: a = 6.491 Å
Y ×4 at 0.0000 0.0000 0.0000; neighbours 8 Ru at 2.81 Å, 6 Ta at 3.25 Å, 12 Y at 4.59 Å
Ta ×4 at 0.5000 0.5000 0.5000; neighbours 8 Ru at 2.81 Å, 6 Y at 3.25 Å
Ru ×8 at 0.2500 0.2500 0.2500; neighbours 4 Ta at 2.81 Å, 4 Y at 2.81 Å, 6 Ru at 3.25 Å
Volume 68.4 Å³ per formula unit, formation energy −1.43 eV per formula unit

---

NaV3P2O13
Space group Pna2_1 (No. 33), 76 atoms in the conventional cell
Cell: a = 8.404 Å, b = 11.870 Å, c = 9.908 Å
Na ×4 at 0.8485 0.5367 0.2897; neighbours 7 O at 2.34–2.75 Å
V ×4 at 0.5011 0.8623 0.0244; neighbours 5 O at 1.58–1.96 Å
V ×4 at 0.3186 0.2563 0.2464; neighbours 6 O at 1.59–2.61 Å
V ×4 at 0.9906 0.8651 0.4711; neighbours 5 O at 1.58–1.94 Å
P ×4 at 0.6201 0.6188 0.0195; neighbours 4 O at 1.52–1.54 Å
P ×4 at 0.6171 0.8805 0.4852; neighbours 4 O at 1.52–1.54 Å
O ×4 at 0.4974 0.7052 0.0654; neighbours 1 P at 1.52 Å, 1 V at 1.91 Å
O ×4 at 0.5631 0.5010 0.0592; neighbours 1 P at 1.53 Å, 1 V at 1.89 Å
O ×4 at 0.7818 0.6398 0.0874; neighbours 1 P at 1.54 Å, 1 V at 1.95 Å, 1 Na at 2.41 Å
O ×4 at 0.8649 0.1625 0.1003; neighbours 2 V at 1.78 Å
O ×4 at 0.3671 0.1212 0.1404; neighbours 1 P at 1.54 Å, 1 V at 1.96 Å, 1 Na at 2.39 Å
O ×4 at 0.0962 0.5887 0.1489; neighbours 1 V at 1.58 Å, 1 Na at 2.58 Å
O ×4 at 0.6291 0.2480 0.2459; neighbours 2 V at 1.59–2.61 Å
O ×4 at 0.0875 0.9098 0.3454; neighbours 1 V at 1.58 Å, 1 Na at 2.35 Å
O ×4 at 0.8625 0.1250 0.3647; neighbours 1 P at 1.54 Å, 1 V at 1.87 Å
O ×4 at 0.8634 0.3413 0.3947; neighbours 2 V at 1.74–1.91 Å, 1 Na at 2.55 Å
O ×4 at 0.2772 0.6478 0.4192; neighbours 1 P at 1.53 Å, 1 V at 1.87 Å
O ×4 at 0.0606 0.5040 0.4382; neighbours 1 P at 1.52 Å, 1 V at 1.96 Å, 1 Na at 2.34 Å
O ×4 at 0.9913 0.7042 0.4377; neighbours 1 P at 1.53 Å, 1 V at 1.94 Å, 1 Na at 2.75 Å
Volume 247.1 Å³ per formula unit, formation energy −45.83 eV per formula unit

---

KTiNbO5
Space group Pnma (No. 62), 32 atoms in the conventional cell
Cell: a = 6.385 Å, b = 3.790 Å, c = 18.250 Å
K ×4 at 0.2885 0.2500 0.6918; neighbours 10 O at 2.79–3.51 Å
Ti ×4 at 0.8155 0.2500 0.4674; neighbours 6 O at 1.75–2.23 Å
Nb ×4 at 0.2648 0.2500 0.3889; neighbours 6 O at 1.77–2.32 Å
O ×4 at 0.9624 0.2500 0.3780; neighbours 1 Ti at 1.88 Å, 1 Nb at 1.94 Å, 2 K at 2.79 Å
O ×4 at 0.3428 0.2500 0.2957; neighbours 1 Nb at 1.77 Å, 4 K at 2.81–3.03 Å
O ×4 at 0.1442 0.2500 0.5090; neighbours 3 Ti at 1.96–2.23 Å, 1 Nb at 2.32 Å, 1 K at 3.46 Å
O ×4 at 0.7360 0.2500 0.5802; neighbours 2 Nb at 1.98 Å, 1 Ti at 2.12 Å, 1 K at 3.51 Å
O ×4 at 0.5650 0.2500 0.4282; neighbours 1 Ti at 1.75 Å, 1 Nb at 2.05 Å, 2 K at 3.04 Å
Volume 110.4 Å³ per formula unit, formation energy −23.60 eV per formula unit

* * *

Crystal structures (±3 kJ/mol per atom)

TmGaO3
Space group P6_3cm (No. 185), 30 atoms in the conventional cell
Cell: a = 5.963 Å, c = 11.590 Å
Tm ×4 at 0.6667 0.3333 0.7344; neighbours 7 O at 2.23–2.49 Å
Tm ×2 at 0.0000 0.0000 0.7753; neighbours 7 O at 2.23–2.35 Å
Ga ×6 at 0.6657 0.6657 0.0010; neighbours 5 O at 1.88–2.01 Å
O ×6 at 0.6942 0.6942 0.1638; neighbours 1 Ga at 1.89 Å, 3 Tm at 2.23 Å
O ×6 at 0.6396 0.6396 0.8391; neighbours 1 Ga at 1.88 Å, 3 Tm at 2.26 Å
O ×4 at 0.6667 0.3333 0.5199; neighbours 3 Ga at 2.00 Å, 1 Tm at 2.49 Å
O ×2 at 0.0000 0.0000 0.9781; neighbours 3 Ga at 2.01 Å, 1 Tm at 2.35 Å
Volume 59.5 Å³ per formula unit, formation energy -1512 kJ/mol

---

Cs3Sc2Br9
Space group P6_3/mmc (No. 194), 28 atoms in the conventional cell
Cell: a = 7.574 Å, c = 19.046 Å
Cs ×4 at 0.6667 0.3333 0.5754; neighbours 12 Br at 3.78–4.04 Å
Cs ×2 at 0.0000 0.0000 0.7500; neighbours 12 Br at 3.79–3.80 Å
Sc ×4 at 0.6667 0.3333 0.1551; neighbours 6 Br at 2.54–2.75 Å
Br ×12 at 0.3344 0.1672 0.0868; neighbours 1 Sc at 2.54 Å, 4 Cs at 3.78–3.80 Å
Br ×6 at 0.0165 0.5083 0.7500; neighbours 2 Sc at 2.75 Å, 4 Cs at 3.79–4.04 Å
Volume 473.1 Å³ per formula unit, formation energy -2833 kJ/mol